Relaxed crystal structure (calculated, from a machine-learned potential, ±0.03 eV per atom)

CuClO
Space group Pna2_1 (No. 33), 48 atoms in the conventional cell
Cell: a = 10.976 Å, b = 6.657 Å, c = 11.847 Å
Cu ×4 at 0.5156 0.5235 0.9858
Cu ×4 at 0.5445 0.0225 0.0140
Cu ×4 at 0.8110 0.3127 0.0412
Cu ×4 at 0.7474 0.6838 0.9633
Cl ×4 at 0.4926 0.7000 0.2140
Cl ×4 at 0.6504 0.1520 0.7773
Cl ×4 at 0.3474 0.5821 0.8749
Cl ×4 at 0.7148 0.0665 0.1246
O ×4 at 0.4674 0.2764 0.0460
O ×4 at 0.5924 0.7753 0.9514
O ×4 at 0.6777 0.4801 0.0413
O ×4 at 0.3799 0.9805 0.9663
Volume 54.1 Å³ per formula unit, formation energy -1.43 eV per formula unit

Relaxed crystal structures (±0.03 eV/atom)

CuClO2
Space group C222_1 (No. 20), 16 atoms in the conventional cell
Cell: a = 6.862 Å, b = 10.215 Å, c = 3.584 Å
Cu ×4; neighbours 2 O at 1.90 Å, 2 Cl at 2.27 Å
Cl ×4; neighbours 2 Cu at 2.27 Å
O ×8; neighbours 1 O at 1.29 Å, 1 Cu at 1.90 Å
Volume 62.8 Å³ per formula unit, formation energy -0.278 eV/atom

CuCl2O2
Space group P-1 (No. 2), 5 atoms in the conventional cell
Cell: a = 3.265 Å, b = 5.496 Å, c = 6.465 Å, α = 66.68 °, β = 87.98 °, γ = 89.60 °
Cu ×1; neighbours 4 Cl at 2.25 Å
Cl ×2; neighbours 2 Cu at 2.25 Å
O ×2; neighbours 1 O at 1.21 Å
Volume 106.5 Å³ per formula unit, formation energy -0.430 eV/atom

Cu2ClO3
Space group P2_1/m (No. 11), 12 atoms in the conventional cell
Cell: a = 5.358 Å, b = 5.594 Å, c = 5.777 Å, β = 99.83 °
Cu ×2; neighbours 4 O at 1.89–1.94 Å
Cu ×2; neighbours 4 O at 1.83 Å
Cl ×2; neighbours 1 O at 1.68 Å
O ×2; neighbours 1 Cl at 1.68 Å, 2 Cu at 1.94 Å
O ×4; neighbours 3 Cu at 1.83–1.89 Å
Volume 85.3 Å³ per formula unit, formation energy -0.415 eV/atom

CuPb2Cl2O4
Space group C2 (No. 5), 18 atoms in the conventional cell
Cell: a = 5.468 Å, b = 10.935 Å, c = 5.470 Å, β = 98.79 °
Cu ×2; neighbours 4 O at 1.91–2.01 Å, 2 Cl at 2.79 Å
Pb ×2; neighbours 4 O at 2.08–2.16 Å, 2 Cl at 2.68 Å
Pb ×2; neighbours 4 O at 2.10–2.15 Å, 2 Cl at 2.64 Å
Cl ×4; neighbours 2 Pb at 2.64–2.68 Å, 1 Cu at 2.79 Å
O ×4; neighbours 1 Cu at 1.91 Å, 2 Pb at 2.15 Å
O ×4; neighbours 1 Cu at 2.01 Å, 2 Pb at 2.08–2.10 Å
Volume 161.6 Å³ per formula unit, formation energy -0.680 eV/atom

CuPb3Cl2O4
Space group P1 (No. 1), 20 atoms in the conventional cell
Cell: a = 5.458 Å, b = 6.842 Å, c = 10.309 Å, α = 78.16 °, β = 86.66 °, γ = 85.64 °
Cu ×1; neighbours 4 O at 1.83 Å
Cu ×1; neighbours 4 O at 1.83 Å
Pb ×1; neighbours 4 O at 2.27–2.48 Å, 3 Cl at 3.14–3.29 Å
Pb ×1; neighbours 4 O at 2.09–2.13 Å, 1 Cl at 2.57 Å
Pb ×1; neighbours 4 O at 2.32–2.69 Å, 3 Cl at 3.03–3.38 Å
Pb ×1; neighbours 4 O at 2.28–2.65 Å, 3 Cl at 3.18–3.31 Å
Pb ×1; neighbours 4 O at 2.40–2.77 Å, 4 Cl at 2.86–3.46 Å
Pb ×1; neighbours 4 O at 2.39–2.87 Å, 4 Cl at 3.06–3.17 Å
Cl ×1; neighbours 4 Pb at 2.57–3.27 Å
Cl ×1; neighbours 5 Pb at 3.03–3.29 Å
Cl ×1; neighbours 5 Pb at 3.06–3.38 Å
Cl ×1; neighbours 4 Pb at 2.86–3.46 Å
O ×1; neighbours 4 Pb at 2.12–2.52 Å
O ×1; neighbours 4 Pb at 2.09–2.54 Å
O ×1; neighbours 4 Pb at 2.13–2.39 Å
O ×1; neighbours 4 Pb at 2.10–2.48 Å
O ×1; neighbours 2 Cu at 1.84 Å, 2 Pb at 2.42–2.65 Å
O ×1; neighbours 2 Cu at 1.83 Å, 2 Pb at 2.42–2.69 Å
O ×1; neighbours 2 Cu at 1.83 Å, 2 Pb at 2.35–2.87 Å
O ×1; neighbours 2 Cu at 1.83 Å, 2 Pb at 2.35–2.77 Å
Volume 187.7 Å³ per formula unit, formation energy -0.989 eV/atom

Cu6PbSe2Cl5O8
Space group C2/m (No. 12), 88 atoms in the conventional cell
Cell: a = 18.313 Å, b = 6.114 Å, c = 15.313 Å, β = 119.34 °
Cu ×4; neighbours 3 O at 1.92–2.13 Å, 2 Cl at 2.23–2.36 Å
Cu ×4; neighbours 3 O at 1.91–1.99 Å, 1 Cl at 2.29 Å
Cu ×4; neighbours 3 O at 1.89–2.00 Å, 1 Cl at 2.25 Å
Cu ×8; neighbours 4 O at 1.91–1.97 Å, 1 Cl at 2.76 Å
Cu ×2; neighbours 2 Cl at 2.12 Å
Cu ×2; neighbours 2 Cl at 2.10 Å
Pb ×4; neighbours 3 O at 2.35–2.40 Å, 5 Cl at 2.99–3.48 Å
Se ×4; neighbours 3 O at 1.68–1.72 Å
Se ×4; neighbours 3 O at 1.69 Å
Cl ×4; neighbours 2 Cu at 2.25–2.36 Å
Cl ×4; neighbours 1 Cu at 2.12 Å, 1 Pb at 3.48 Å
Cl ×4; neighbours 3 Cu at 2.10–2.76 Å
Cl ×4; neighbours 1 Cu at 2.29 Å, 3 Pb at 2.99–3.37 Å
Cl ×4; neighbours 1 Cu at 2.23 Å, 1 Pb at 3.04 Å
O ×8; neighbours 1 Se at 1.69 Å, 1 Cu at 1.97 Å, 1 Pb at 2.40 Å
O ×8; neighbours 1 Se at 1.68 Å, 2 Cu at 1.97–2.13 Å
O ×4; neighbours 1 Se at 1.72 Å, 2 Cu at 1.96–1.99 Å
O ×4; neighbours 1 Se at 1.71 Å, 2 Cu at 1.95–2.00 Å
O ×4; neighbours 3 Cu at 1.91–1.93 Å, 1 Pb at 2.35 Å
O ×4; neighbours 4 Cu at 1.89–1.92 Å
Volume 373.6 Å³ per formula unit, formation energy -0.916 eV/atom